Relaxed crystal structure (calculated, ±0.03 eV/atom)

### Na6La2Ta2Si5SO24
Space group P1 (No. 1), 120 atoms in the conventional cell
Cell: a = 8.998 Å, b = 9.040 Å, c = 23.128 Å, α = 90.46 °, β = 90.66 °, γ = 119.09 °
Na: neighbours 5 to 8 O at 2.21–3.05 Å
La: neighbours 6 to 8 O at 2.28–3.36 Å
Ta: neighbours 6 O at 1.89–2.27 Å
Si: neighbours 4 O at 1.58–1.70 Å
S: neighbours 4 O at 1.44–1.50 Å
O: neighbours 0 to 1 Si at 1.58–1.70 Å, 0 to 3 Na at 2.21–3.05 Å, 0 to 2 La at 2.28–3.36 Å, 0 to 1 Ta at 1.89–2.27 Å, 0 to 1 S at 1.44–1.50 Å
Volume 547.8 Å³ per formula unit, formation energy -2.864 eV/atom

---

Relaxed crystal structures (±0.05 eV/atom)

EuPb3
Space group Pm-3m (No. 221), 4 atoms in the conventional cell
Cell: a = 4.870 Å
Eu ×1; neighbours 12 Pb at 3.44 Å, 6 Eu at 4.87 Å
Pb ×3; neighbours 8 Pb at 3.44 Å, 4 Eu at 3.44 Å
Volume 115.5 Å³ per formula unit, formation energy -0.503 eV/atom
Same arrangement of atoms: Be3Fe, AcCe3, ErIn3, DyGa3

---

La4Sb3
Space group I-43d (No. 220), 28 atoms in the conventional cell
Cell: a = 9.614 Å
La ×16; neighbours 6 Sb at 3.20–3.47 Å, 11 La at 3.71–4.58 Å
Sb ×12; neighbours 8 La at 3.20–3.47 Å
Volume 222.1 Å³ per formula unit, formation energy -1.305 eV/atom
Same arrangement of atoms: Ho4Sb3, Ce4Ge3, Ce4Bi3, Pu4Sb3

---

BaB2O9
Space group P2_1/c (No. 14), 48 atoms in the conventional cell
Cell: a = 6.408 Å, b = 9.072 Å, c = 10.536 Å, β = 102.58 °
Ba ×4; neighbours 15 O at 2.52–3.63 Å
B ×4; neighbours 3 O at 1.29–1.43 Å
B ×4; neighbours 4 O at 1.42–1.46 Å
O ×4; neighbours 1 B at 1.43 Å, 1 O at 1.46 Å, 1 Ba at 2.79 Å
O ×4; neighbours 1 B at 1.29 Å, 2 Ba at 2.52–3.49 Å
O ×4; neighbours 1 B at 1.42 Å, 1 O at 1.46 Å, 1 Ba at 2.78 Å
O ×4; neighbours 1 O at 1.20 Å, 1 Ba at 3.09 Å
O ×4; neighbours 1 B at 1.43 Å, 1 O at 1.46 Å, 2 Ba at 2.96–3.24 Å
O ×4; neighbours 1 B at 1.44 Å, 1 O at 1.54 Å, 2 Ba at 2.86 Å
O ×4; neighbours 1 B at 1.42 Å, 1 O at 1.46 Å, 1 Ba at 3.12 Å
O ×4; neighbours 1 B at 1.46 Å, 1 O at 1.54 Å, 2 Ba at 2.82–3.03 Å
O ×4; neighbours 1 O at 1.20 Å, 3 Ba at 3.47–3.63 Å
Volume 149.4 Å³ per formula unit, formation energy -1.468 eV/atom

---

AlN3O18
Space group P-1 (No. 2), 88 atoms in the conventional cell
Cell: a = 6.845 Å, b = 10.447 Å, c = 18.123 Å, α = 84.23 °, β = 88.58 °, γ = 89.82 °
Al ×2; neighbours 4 O at 1.72–1.87 Å
Al ×2; neighbours 4 O at 1.72–1.86 Å
N ×2; neighbours 3 O at 1.22–1.24 Å
N ×2; neighbours 3 O at 1.23 Å
N ×2; neighbours 3 O at 1.18–1.51 Å
N ×2; neighbours 3 O at 1.18–1.51 Å
N ×2; neighbours 3 O at 1.19–1.46 Å
N ×2; neighbours 3 O at 1.19–1.46 Å
O ×2; neighbours 1 N at 1.22 Å
O ×2; neighbours 1 N at 1.23 Å
O ×2; neighbours 1 N at 1.24 Å
O ×2; neighbours 1 N at 1.23 Å
O ×2; neighbours 1 N at 1.24 Å
O ×2; neighbours 1 N at 1.23 Å
O ×2; neighbours 1 N at 1.18 Å
O ×2; neighbours 1 N at 1.18 Å
O ×2; neighbours 1 O at 1.21 Å
O ×2; neighbours 1 O at 1.21 Å
O ×2; neighbours 1 N at 1.19 Å
O ×2; neighbours 1 N at 1.19 Å
O ×2; neighbours 1 N at 1.20 Å
O ×2; neighbours 1 N at 1.20 Å
O ×2; neighbours 2 N at 1.46–1.51 Å
O ×2; neighbours 2 N at 1.46–1.51 Å
O ×2; neighbours 1 N at 1.19 Å
O ×2; neighbours 1 N at 1.19 Å
O ×2; neighbours 1 Al at 1.72 Å
O ×2; neighbours 1 Al at 1.72 Å
O ×2; neighbours 1 Al at 1.74 Å
O ×2; neighbours 1 Al at 1.74 Å
O ×2; neighbours 1 O at 1.28 Å, 1 Al at 1.87 Å
O ×2; neighbours 1 O at 1.28 Å, 1 Al at 1.86 Å
O ×2; neighbours 1 O at 1.28 Å
O ×2; neighbours 1 O at 1.28 Å
O ×2; neighbours 1 O at 1.21 Å
O ×2; neighbours 1 O at 1.21 Å
O ×2; neighbours 1 O at 1.31 Å, 1 Al at 1.83 Å
O ×2; neighbours 1 O at 1.31 Å, 1 Al at 1.83 Å
O ×2; neighbours 1 O at 1.21 Å
O ×2; neighbours 1 O at 1.21 Å
O ×2; neighbours 1 O at 1.21 Å
O ×2; neighbours 1 O at 1.21 Å
O ×2; neighbours 1 O at 1.31 Å
O ×2; neighbours 1 O at 1.31 Å
Volume 322.3 Å³ per formula unit, formation energy -0.098 eV/atom

---

CoSn3F6
Space group P1 (No. 1), 10 atoms in the conventional cell
Cell: a = 5.511 Å, b = 6.013 Å, c = 7.071 Å, α = 97.33 °, β = 108.21 °, γ = 110.44 °
Co ×1; neighbours 4 F at 1.99–2.18 Å
Sn ×1; neighbours 4 F at 2.08–2.26 Å
Sn ×1; neighbours 4 F at 2.10–2.66 Å
Sn ×1; neighbours 3 F at 2.06–2.65 Å
F ×1; neighbours 2 Sn at 2.10–2.20 Å
F ×1; neighbours 1 Co at 1.99 Å, 2 Sn at 2.26–2.65 Å
F ×1; neighbours 2 Sn at 2.08–2.17 Å
F ×1; neighbours 1 Co at 2.05 Å, 2 Sn at 2.12–2.59 Å
F ×1; neighbours 2 Sn at 2.06–2.66 Å, 1 Co at 2.18 Å
F ×1; neighbours 1 Co at 2.06 Å, 1 Sn at 2.10 Å
Volume 201.1 Å³ per formula unit, formation energy -1.869 eV/atom

---

KMg14Hf
Space group P4/mmm (No. 123), 16 atoms in the conventional cell
Cell: a = 6.665 Å, c = 8.596 Å
K ×1; neighbours 14 Mg at 3.33–4.30 Å, 4 Hf at 4.71 Å
Hf ×1; neighbours 12 Mg at 3.13–3.33 Å, 4 K at 4.71 Å
Mg ×1; neighbours 12 Mg at 3.25–3.33 Å, 2 K at 4.30 Å
Mg ×1; neighbours 12 Mg at 3.04–3.33 Å
Mg ×2; neighbours 8 Mg at 3.24 Å, 2 Hf at 3.33 Å, 2 K at 3.33 Å
Mg ×2; neighbours 12 Mg at 3.15–3.33 Å
Mg ×8; neighbours 8 Mg at 3.04–3.25 Å, 1 Hf at 3.13 Å, 1 K at 3.34 Å
Volume 381.8 Å³ per formula unit, formation energy 0.114 eV/atom
Same arrangement of atoms: RbMg14Nb, RbMg14W